Crystal structures (computed, ±0.05 eV/atom)

### Ag2MgCu4P2S8
Space group P1 (No. 1), 17 atoms in the conventional cell
Cell: a = 6.073 Å, b = 7.071 Å, c = 8.422 Å, α = 70.64 °, β = 79.94 °, γ = 88.42 °
Mg ×1 at 0.3193 0.9181 0.5293; neighbours 5 S at 2.41–2.91 Å
Cu ×1 at 0.9341 0.2336 0.7679; neighbours 4 S at 2.25–2.40 Å
Cu ×1 at 0.1243 0.1649 0.0567; neighbours 2 S at 2.14–2.16 Å
Cu ×1 at 0.4123 0.9091 0.8857; neighbours 3 S at 2.24–2.27 Å
Cu ×1 at 0.4665 0.7315 0.1922; neighbours 3 S at 2.24–2.37 Å
Ag ×1 at 0.0258 0.5843 0.2842; neighbours 1 P at 2.48 Å, 3 S at 2.59–2.66 Å
Ag ×1 at 0.4818 0.2625 0.1616; neighbours 5 S at 2.53–3.21 Å
P ×1 at 0.5123 0.3271 0.5394; neighbours 4 S at 2.04–2.08 Å
P ×1 at 0.9391 0.6235 0.9977; neighbours 3 S at 2.08–2.13 Å, 1 Ag at 2.48 Å
S ×1 at 0.5598 0.2216 0.7887; neighbours 1 P at 2.05 Å, 2 Cu at 2.24 Å, 1 Ag at 3.20 Å
S ×1 at 0.6856 0.1434 0.4200; neighbours 1 P at 2.06 Å, 1 Ag at 2.58 Å, 1 Mg at 2.62 Å
S ×1 at 0.0703 0.9010 0.8165; neighbours 1 P at 2.12 Å, 2 Cu at 2.26–2.40 Å, 1 Mg at 2.59 Å
S ×1 at 0.1976 0.9219 0.2709; neighbours 2 Cu at 2.14–2.24 Å, 1 Mg at 2.41 Å, 2 Ag at 2.59–2.80 Å
S ×1 at 0.1863 0.2930 0.5071; neighbours 1 P at 2.08 Å, 1 Cu at 2.37 Å, 2 Ag at 2.59–3.21 Å, 1 Mg at 2.71 Å
S ×1 at 0.5960 0.6192 0.9747; neighbours 1 P at 2.13 Å, 2 Cu at 2.24–2.27 Å, 1 Ag at 2.53 Å
S ×1 at 0.6186 0.6215 0.4476; neighbours 1 P at 2.04 Å, 1 Cu at 2.37 Å, 1 Ag at 2.66 Å, 1 Mg at 2.91 Å
S ×1 at 0.1048 0.4508 0.8598; neighbours 1 P at 2.08 Å, 2 Cu at 2.16–2.28 Å
Volume 335.8 Å³ per formula unit, formation energy -0.389 eV/atom

### AgCu6VMo5O24
Space group P1 (No. 1), 37 atoms in the conventional cell
Cell: a = 6.759 Å, b = 8.461 Å, c = 9.777 Å, α = 102.63 °, β = 103.67 °, γ = 101.25 °
V ×1 at 0.1073 0.0858 0.3376; neighbours 4 O at 1.62–1.81 Å
Cu ×1 at 0.0480 0.2042 0.0146; neighbours 5 O at 1.92–2.23 Å
Cu ×1 at 0.2490 0.2739 0.7666; neighbours 5 O at 1.90–2.30 Å
Cu ×1 at 0.3723 0.9515 0.5968; neighbours 6 O at 1.93–2.47 Å
Cu ×1 at 0.6140 0.0353 0.3883; neighbours 6 O at 1.93–2.44 Å
Cu ×1 at 0.7560 0.7351 0.2378; neighbours 5 O at 1.90–2.32 Å
Cu ×1 at 0.9568 0.8043 0.9976; neighbours 6 O at 1.93–2.40 Å
Ag ×1 at 0.9582 0.4724 0.4488; neighbours 5 O at 2.26–2.67 Å
Mo ×1 at 0.2341 0.6635 0.2668; neighbours 4 O at 1.71–1.85 Å
Mo ×1 at 0.4068 0.7325 0.8838; neighbours 4 O at 1.76–1.78 Å
Mo ×1 at 0.5920 0.2740 0.1169; neighbours 4 O at 1.74–1.78 Å
Mo ×1 at 0.7696 0.3416 0.7375; neighbours 4 O at 1.71–1.87 Å
Mo ×1 at 0.8928 0.9121 0.6604; neighbours 4 O at 1.70–1.82 Å
O ×1 at 0.0097 0.7368 0.1778; neighbours 1 Mo at 1.85 Å, 2 Cu at 1.94 Å
O ×1 at 0.2387 0.7950 0.9847; neighbours 1 Mo at 1.76 Å, 1 Cu at 1.95 Å
O ×1 at 0.1412 0.0334 0.6529; neighbours 1 Mo at 1.82 Å, 2 Cu at 1.97–1.99 Å
O ×1 at 0.2375 0.6801 0.4484; neighbours 1 Mo at 1.74 Å, 1 Cu at 2.30 Å, 1 Ag at 2.32 Å
O ×1 at 0.1506 0.2767 0.4372; neighbours 1 V at 1.62 Å, 1 Ag at 2.30 Å
O ×1 at 0.3118 0.5144 0.7992; neighbours 1 Mo at 1.77 Å, 1 Cu at 1.93 Å
O ×1 at 0.0826 0.0831 0.1597; neighbours 1 V at 1.70 Å, 2 Cu at 1.92–2.40 Å
O ×1 at 0.1794 0.4540 0.1797; neighbours 1 Mo at 1.71 Å, 1 Cu at 2.23 Å
O ×1 at 0.3348 0.2250 0.9926; neighbours 1 Mo at 1.78 Å, 2 Cu at 1.98–2.30 Å
O ×1 at 0.4138 0.8448 0.7530; neighbours 1 Mo at 1.76 Å, 1 Cu at 1.93 Å
O ×1 at 0.3271 0.0056 0.4101; neighbours 1 V at 1.81 Å, 2 Cu at 1.95–1.97 Å
O ×1 at 0.4901 0.7573 0.2611; neighbours 1 Mo at 1.78 Å, 2 Cu at 1.90–2.29 Å
O ×1 at 0.5132 0.2487 0.7420; neighbours 1 Mo at 1.77 Å, 2 Cu at 1.90–2.47 Å
O ×1 at 0.6657 0.9823 0.5826; neighbours 1 Mo at 1.81 Å, 2 Cu at 1.99–2.01 Å
O ×1 at 0.5864 0.1600 0.2450; neighbours 1 Mo at 1.74 Å, 1 Cu at 1.93 Å
O ×1 at 0.6638 0.7792 0.0075; neighbours 1 Mo at 1.78 Å, 2 Cu at 1.98–2.32 Å
O ×1 at 0.8332 0.5516 0.8249; neighbours 1 Mo at 1.71 Å, 1 Cu at 2.28 Å
O ×1 at 0.9086 0.9116 0.8417; neighbours 1 Mo at 1.75 Å, 1 Cu at 1.93 Å
O ×1 at 0.6867 0.4919 0.2088; neighbours 1 Mo at 1.78 Å, 1 Cu at 1.96 Å, 1 Ag at 2.67 Å
O ×1 at 0.8565 0.7112 0.5608; neighbours 1 Mo at 1.70 Å, 1 Ag at 2.38 Å
O ×1 at 0.7621 0.3178 0.5555; neighbours 1 Mo at 1.73 Å, 1 Ag at 2.26 Å, 1 Cu at 2.44 Å
O ×1 at 0.8646 0.9699 0.3532; neighbours 1 V at 1.80 Å, 2 Cu at 1.95 Å
O ×1 at 0.7643 0.2175 0.0175; neighbours 1 Mo at 1.75 Å, 1 Cu at 1.95 Å
O ×1 at 0.9854 0.2514 0.8195; neighbours 1 Mo at 1.87 Å, 2 Cu at 1.96–2.00 Å
Volume 511.9 Å³ per formula unit, formation energy -1.559 eV/atom

### Ag2CuN4O12
Space group P-1 (No. 2), 38 atoms in the conventional cell
Cell: a = 7.502 Å, b = 8.063 Å, c = 8.563 Å, α = 66.23 °, β = 87.07 °, γ = 86.02 °
Cu ×1 at 0.5000 0.5000 0.0000; neighbours 4 O at 1.94–1.98 Å
Cu ×1 at 0.0000 0.0000 0.5000; neighbours 4 O at 1.95 Å
Ag ×2 at 0.9314 0.7788 0.9940; neighbours 7 O at 2.42–2.75 Å
Ag ×2 at 0.5490 0.2841 0.5413; neighbours 5 O at 2.39–2.64 Å
N ×2 at 0.7235 0.3562 0.8293; neighbours 3 O at 1.22–1.28 Å
N ×2 at 0.5924 0.8408 0.7879; neighbours 3 O at 1.23–1.30 Å
N ×2 at 0.2021 0.0901 0.7025; neighbours 3 O at 1.22–1.29 Å
N ×2 at 0.8968 0.3636 0.3156; neighbours 3 O at 1.23–1.30 Å
O ×2 at 0.7220 0.3629 0.9760; neighbours 1 N at 1.28 Å, 1 Cu at 1.98 Å, 1 Ag at 2.75 Å
O ×2 at 0.5907 0.4256 0.7380; neighbours 1 N at 1.25 Å, 1 Ag at 2.43 Å
O ×2 at 0.8521 0.2823 0.7845; neighbours 1 N at 1.22 Å, 1 Ag at 2.44 Å
O ×2 at 0.6394 0.7123 0.9320; neighbours 1 N at 1.30 Å, 1 Cu at 1.94 Å, 1 Ag at 2.42 Å
O ×2 at 0.6789 0.9777 0.7364; neighbours 1 N at 1.23 Å, 1 Ag at 2.52 Å
O ×2 at 0.4669 0.8189 0.7130; neighbours 1 N at 1.23 Å, 1 Ag at 2.64 Å
O ×2 at 0.0646 0.9959 0.7217; neighbours 1 N at 1.29 Å, 1 Cu at 1.97 Å, 1 Ag at 2.49 Å
O ×2 at 0.2582 0.1752 0.5541; neighbours 1 N at 1.24 Å, 1 Ag at 2.39 Å
O ×2 at 0.2708 0.0914 0.8286; neighbours 1 N at 1.22 Å, 1 Ag at 2.56 Å
O ×2 at 0.8525 0.2240 0.4510; neighbours 1 N at 1.30 Å, 1 Cu at 1.95 Å, 1 Ag at 2.45 Å
O ×2 at 0.0370 0.3539 0.2378; neighbours 1 N at 1.23 Å, 1 Ag at 2.60 Å
O ×2 at 0.7947 0.4995 0.2736; neighbours 1 N at 1.23 Å, 1 Ag at 2.75 Å
Volume 236.4 Å³ per formula unit, formation energy -0.322 eV/atom

### Ag5Cu2NSe4O15
Space group P1 (No. 1), 27 atoms in the conventional cell
Cell: a = 5.101 Å, b = 7.041 Å, c = 10.447 Å, α = 72.36 °, β = 88.77 °, γ = 86.93 °
Cu ×1 at 0.4962 0.9926 0.5008; neighbours 4 O at 1.96 Å
Cu ×1 at 0.9971 0.0003 0.0010; neighbours 6 O at 1.99–2.37 Å
Ag ×1 at 0.0416 0.5599 0.6745; neighbours 5 O at 2.36–2.68 Å
Ag ×1 at 0.9619 0.4212 0.3062; neighbours 4 O at 2.35–2.47 Å
Ag ×1 at 0.9981 0.5055 0.9943; neighbours 2 O at 2.37–2.39 Å
Ag ×1 at 0.4913 0.6985 0.8659; neighbours 4 O at 2.18–2.67 Å
Ag ×1 at 0.5040 0.3066 0.1337; neighbours 4 O at 2.17–2.69 Å
Se ×1 at 0.9848 0.0271 0.6782; neighbours 3 O at 1.70 Å
Se ×1 at 0.0059 0.9694 0.3205; neighbours 3 O at 1.70 Å
Se ×1 at 0.5119 0.2443 0.8340; neighbours 3 O at 1.68–1.72 Å
Se ×1 at 0.4889 0.7550 0.1688; neighbours 3 O at 1.68–1.72 Å
N ×1 at 0.5229 0.5171 0.5023; neighbours 3 O at 1.24–1.26 Å
O ×1 at 0.8095 0.8857 0.6085; neighbours 1 Se at 1.70 Å, 1 Cu at 1.96 Å, 1 Ag at 2.43 Å
O ×1 at 0.1824 0.1060 0.3938; neighbours 1 Se at 1.70 Å, 1 Cu at 1.96 Å, 1 Ag at 2.36 Å
O ×1 at 0.2918 0.9275 0.6685; neighbours 1 Se at 1.70 Å, 1 Cu at 1.96 Å, 1 Ag at 2.41 Å
O ×1 at 0.7013 0.0728 0.3339; neighbours 1 Se at 1.70 Å, 1 Cu at 1.96 Å, 1 Ag at 2.43 Å
O ×1 at 0.1997 0.2968 0.8769; neighbours 1 Se at 1.70 Å, 2 Ag at 2.37–2.47 Å, 1 Cu at 2.37 Å
O ×1 at 0.7977 0.7077 0.1194; neighbours 1 Se at 1.69 Å, 1 Cu at 2.33 Å, 2 Ag at 2.39–2.47 Å
O ×1 at 0.6257 0.4744 0.7712; neighbours 1 Se at 1.68 Å, 2 Ag at 2.18–2.36 Å
O ×1 at 0.3915 0.5213 0.2391; neighbours 1 Se at 1.68 Å, 2 Ag at 2.17–2.36 Å
O ×1 at 0.6640 0.1651 0.9873; neighbours 1 Se at 1.72 Å, 1 Cu at 1.99 Å, 1 Ag at 2.19 Å
O ×1 at 0.3229 0.8261 0.0194; neighbours 1 Se at 1.72 Å, 1 Cu at 1.99 Å, 1 Ag at 2.20 Å
O ×1 at 0.9190 0.9098 0.8431; neighbours 1 Se at 1.70 Å, 1 Cu at 1.99 Å, 1 Ag at 2.67 Å
O ×1 at 0.0734 0.0939 0.1570; neighbours 1 Se at 1.70 Å, 1 Cu at 1.99 Å, 1 Ag at 2.69 Å
O ×1 at 0.4546 0.3430 0.5420; neighbours 1 N at 1.24 Å
O ×1 at 0.7532 0.5583 0.4629; neighbours 1 N at 1.26 Å, 2 Ag at 2.35–2.68 Å
O ×1 at 0.3615 0.6586 0.5023; neighbours 1 N at 1.26 Å, 1 Ag at 2.37 Å
Volume 357.0 Å³ per formula unit, formation energy -0.678 eV/atom

### Na2Ag2CuS2O2
Space group I4/mmm (No. 139), 18 atoms in the conventional cell
Cell: a = 3.852 Å, c = 19.143 Å
Na ×4 at 0.5000 0.5000 0.0757; neighbours 4 O at 2.41 Å, 4 S at 3.18 Å
Cu ×2 at 0.0000 0.0000 0.0000; neighbours 4 O at 1.93 Å
Ag ×4 at 0.5000 0.0000 0.2500; neighbours 4 S at 2.57 Å, 4 Ag at 2.72 Å
S ×4 at 0.5000 0.5000 0.3387; neighbours 4 Ag at 2.57 Å, 4 Na at 3.18 Å
O ×4 at 0.0000 0.5000 0.5000; neighbours 2 Cu at 1.93 Å, 4 Na at 2.41 Å
Volume 142.0 Å³ per formula unit, formation energy -0.563 eV/atom

### Nd2Cu5Ag5
Space group Pmmm (No. 47), 12 atoms in the conventional cell
Cell: a = 4.383 Å, b = 5.234 Å, c = 9.322 Å
Nd ×1 at 0.5000 0.5000 0.5000; neighbours 10 Ag at 3.10–3.41 Å, 8 Cu at 3.51 Å, 2 Nd at 4.38 Å
Nd ×1 at 0.5000 0.0000 0.0000; neighbours 6 Ag at 3.01–3.04 Å, 12 Cu at 3.40 Å, 2 Nd at 4.38 Å
Cu ×1 at 0.0000 0.5000 0.0000; neighbours 4 Cu at 2.60 Å, 4 Ag at 2.69 Å, 4 Nd at 3.41 Å
Cu ×4 at 0.0000 0.7494 0.7591; neighbours 3 Cu at 2.60–2.62 Å, 5 Ag at 2.64–2.75 Å, 4 Nd at 3.40–3.51 Å
Ag ×2 at 0.5000 0.5000 0.8331; neighbours 6 Cu at 2.64–2.69 Å, 3 Ag at 2.99–3.11 Å, 3 Nd at 3.04–3.11 Å
Ag ×2 at 0.5000 0.0000 0.3224; neighbours 4 Cu at 2.66 Å, 5 Ag at 2.75–3.31 Å, 3 Nd at 3.01–3.10 Å
Ag ×1 at 0.0000 0.0000 0.5000; neighbours 4 Ag at 2.75 Å, 4 Cu at 2.75 Å, 4 Nd at 3.41 Å
Volume 213.9 Å³ per formula unit, formation energy -0.087 eV/atom

* * *

Crystal structure (±5 kJ/mol per atom)

NdCuAg
Space group C2/m (No. 12), 12 atoms in the conventional cell
Cell: a = 10.029 Å, b = 4.205 Å, c = 7.148 Å, β = 125.02 °
Nd ×4 at 0.5567 0.0000 0.7994; neighbours 6 Cu at 2.93–3.99 Å, 6 Ag at 3.18–3.58 Å, 6 Nd at 3.64–4.21 Å
Cu ×4 at 0.6410 0.5000 0.1746; neighbours 1 Cu at 2.47 Å, 3 Ag at 2.65–2.77 Å, 6 Nd at 2.93–3.99 Å
Ag ×4 at 0.8216 0.0000 0.4105; neighbours 3 Cu at 2.65–2.77 Å, 3 Ag at 3.03–3.20 Å, 6 Nd at 3.18–3.58 Å
Volume 61.7 Å³ per formula unit, formation energy -65 kJ/mol